AAlO3 (R-3c), A = La, Ce, Pr, Nd, Dy and Lu (calculated, from a machine-learned potential, ±3 kJ/mol per atom)

| compound | a (Å) | c (Å) | A–O distance (Å) | energy of formation (kJ/mol) |
| --- | --- | --- | --- | --- |
| LaAlO3 | 5.344 | 13.042 | 2.52 | −1806 |
| CeAlO3 | 5.320 | 12.949 | 2.46 | −1801 |
| PrAlO3 | 5.307 | 12.889 | 2.42 | −1794 |
| NdAlO3 | 5.297 | 12.835 | 2.39 | −1796 |
| DyAlO3 | 5.246 | 12.602 | 2.25 | −1795 |
| LuAlO3 | 5.210 | 12.457 | 2.18 | −1789 |

* * *

Solid-state reactions, energies at 0 K

5 Al2O3 + 3 Ho2O3 → 2 Ho3Al5O12
Formation energies (kJ/mol): Al2O3 -1685; Ho2O3 -1888; Ho3Al5O12 -7159.
ΔE = 2×(-7159) − 5×(-1685) − 3×(-1888) = -229 ± 60 kJ/mol

TlCl + HgCl2 → TlHgCl3
Formation energies (kJ/mol): TlCl -203; HgCl2 -230; TlHgCl3 -448.
ΔE = 1×(-448) − 1×(-203) − 1×(-230) = -15 ± 4 kJ/mol

P2O5 + HfO2 → HfP2O7
Formation energies (kJ/mol): P2O5 -1522; HfO2 -1122; HfP2O7 -2887.
ΔE = 1×(-2887) − 1×(-1522) − 1×(-1122) = -243 ± 16 kJ/mol

* * *

Crystal structures (±0.7 kcal/mol per atom)

AlTaW2O8
Space group P1 (No. 1), 12 atoms in the conventional cell
Cell: a = 4.974 Å, b = 5.296 Å, c = 5.722 Å, α = 108.01 °, β = 93.01 °, γ = 98.51 °
Ta ×1 at 0.9712 0.0668 0.2214; neighbours 6 O at 1.86–2.17 Å
Al ×1 at 0.6381 0.2154 0.7405; neighbours 4 O at 1.73–1.83 Å
W ×1 at 0.6603 0.5981 0.3569; neighbours 6 O at 1.84–2.22 Å, 1 W at 2.43 Å
W ×1 at 0.2589 0.5820 0.0867; neighbours 6 O at 1.85–2.22 Å, 1 W at 2.43 Å
O ×1 at 0.6167 0.8684 0.6377; neighbours 1 Al at 1.73 Å, 1 W at 1.84 Å
O ×1 at 0.7911 0.3269 0.5091; neighbours 1 Al at 1.77 Å, 1 W at 2.06 Å, 1 Ta at 2.13 Å
O ×1 at 0.6078 0.8442 0.1420; neighbours 1 Ta at 1.95 Å, 2 W at 2.00–2.08 Å
O ×1 at 0.8436 0.3420 0.0419; neighbours 1 Al at 1.83 Å, 1 Ta at 2.17 Å, 2 W at 2.22 Å
O ×1 at 0.1165 0.8507 0.9538; neighbours 1 Ta at 1.86 Å, 1 W at 2.00 Å
O ×1 at 0.3323 0.3357 0.7982; neighbours 1 Al at 1.74 Å, 1 W at 1.85 Å
O ×1 at 0.3020 0.3490 0.3058; neighbours 1 Ta at 1.98 Å, 2 W at 2.00–2.04 Å
O ×1 at 0.0617 0.8167 0.3844; neighbours 1 Ta at 1.93 Å, 2 W at 2.13–2.15 Å
Volume 141.0 Å³ per formula unit, formation energy -666 kcal/mol

Tb4Al2O9
Space group P2_1/c (No. 14), 60 atoms in the conventional cell
Cell: a = 7.441 Å, b = 10.520 Å, c = 11.126 Å, β = 108.81 °
Tb ×4 at 0.5239 0.6074 0.7855; neighbours 7 O at 2.24–2.51 Å
Tb ×4 at 0.0240 0.5924 0.8069; neighbours 6 O at 2.22–2.37 Å
Tb ×4 at 0.3372 0.6266 0.4350; neighbours 8 O at 2.27–3.13 Å
Tb ×4 at 0.8363 0.6212 0.4141; neighbours 7 O at 2.27–2.81 Å
Al ×4 at 0.2182 0.6830 0.1274; neighbours 4 O at 1.73–1.76 Å
Al ×4 at 0.6536 0.6809 0.1153; neighbours 4 O at 1.74 Å
O ×4 at 0.7870 0.7315 0.7474; neighbours 1 Al at 1.75 Å, 3 Tb at 2.22–2.50 Å
O ×4 at 0.2311 0.7340 0.7673; neighbours 1 Al at 1.76 Å, 3 Tb at 2.29–2.51 Å
O ×4 at 0.2135 0.5219 0.1571; neighbours 1 Al at 1.73 Å, 3 Tb at 2.28–3.13 Å
O ×4 at 0.0744 0.7348 0.9795; neighbours 1 Al at 1.74 Å, 3 Tb at 2.27–2.61 Å
O ×4 at 0.4331 0.7396 0.1156; neighbours 2 Al at 1.75 Å, 2 Tb at 2.37–2.41 Å
O ×4 at 0.6388 0.7300 0.9628; neighbours 1 Al at 1.74 Å, 3 Tb at 2.28–2.64 Å
O ×4 at 0.6983 0.5237 0.1663; neighbours 1 Al at 1.75 Å, 3 Tb at 2.33–2.81 Å
O ×4 at 0.0777 0.4950 0.3938; neighbours 4 Tb at 2.30–2.36 Å
O ×4 at 0.5648 0.5080 0.3937; neighbours 4 Tb at 2.24–2.30 Å
Volume 206.1 Å³ per formula unit, formation energy -1296 kcal/mol

* * *

Crystal structures (±0.03 eV/atom)

AlWO3
Space group Cc (No. 9), 60 atoms in the conventional cell
Cell: a = 9.368 Å, b = 5.481 Å, c = 11.422 Å, β = 90.21 °
Al ×4 at 0.8374 0.4738 0.7397
Al ×4 at 0.1606 0.4892 0.2576
Al ×4 at 0.4767 0.5139 0.2478
W ×4 at 0.0266 0.2962 0.5014
W ×4 at 0.6774 0.5654 0.9822
W ×4 at 0.2972 0.5948 0.0146
O ×4 at 0.8632 0.4399 0.0040
O ×4 at 0.1319 0.5867 0.4284
O ×4 at 0.9992 0.0541 0.0864
O ×4 at 0.0085 0.6483 0.1812
O ×4 at 0.2965 0.3053 0.6879
O ×4 at 0.2323 0.7336 0.6334
O ×4 at 0.9911 0.6856 0.8182
O ×4 at 0.3382 0.3486 0.3308
O ×4 at 0.6628 0.4690 0.3116
Volume 48.9 Å³ per formula unit, formation energy -2.286 eV/atom

AlWO3
Space group P6_3/mmc (No. 194), 10 atoms in the conventional cell
Cell: a = 3.220 Å, c = 12.116 Å
Al ×2 at 0.0000 0.0000 0.0000
W ×2 at 0.3333 0.6667 0.2500
O ×4 at 0.6667 0.3333 0.9275
O ×2 at 0.0000 0.0000 0.7500
Volume 54.4 Å³ per formula unit, formation energy -1.894 eV/atom

AlWO4
Space group Cmmm (No. 65), 12 atoms in the conventional cell
Cell: a = 6.307 Å, b = 6.587 Å, c = 2.833 Å
Al ×2 at 0.5000 0.0000 0.0000
W ×2 at 0.5000 0.5000 0.5000
O ×4 at 0.3010 0.0000 0.5000
O ×4 at 0.5000 0.7141 0.0000
Volume 58.8 Å³ per formula unit, formation energy -2.676 eV/atom

AlW2O4
Space group R3m (No. 160), 42 atoms in the conventional cell
Cell: a = 5.935 Å, c = 14.544 Å
Al ×3 at 0.0000 0.0000 0.3662
Al ×3 at 0.0000 0.0000 0.6132
W ×9 at 0.0293 0.5147 0.4944
W ×3 at 0.6667 0.3333 0.3579
O ×9 at 0.8505 0.7009 0.4210
O ×9 at 0.1673 0.8327 0.5906
O ×3 at 0.3333 0.6667 0.3985
O ×3 at 0.6667 0.3333 0.5795
Volume 73.9 Å³ per formula unit, formation energy -1.856 eV/atom

YAlO3
Space group P6_3/mmc (No. 194), 10 atoms in the conventional cell
Cell: a = 3.449 Å, c = 11.298 Å
Y ×2 at 0.0000 0.0000 0.0000
Al ×2 at 0.3333 0.6667 0.2500
O ×4 at 0.6667 0.3333 0.9088
O ×2 at 0.0000 0.0000 0.7500
Volume 58.2 Å³ per formula unit, formation energy -3.671 eV/atom

Y3AlO6
Space group R-3 (No. 148), 60 atoms in the conventional cell
Cell: a = 9.215 Å, c = 10.532 Å
Y ×18 at 0.7740 0.7318 0.2981
Al ×3 at 0.6667 0.3333 0.3333
Al ×3 at 0.0000 0.0000 0.5000
O ×18 at 0.6381 0.5005 0.4302
O ×18 at 0.8461 0.8186 0.6088
Volume 129.1 Å³ per formula unit, formation energy -3.825 eV/atom